Relaxed crystal structures (computed, from a machine-learned potential, ±0.03 eV/atom)

Na10Mg6Zr2Si3S9O48
Space group P1 (No. 1), 234 atoms in the conventional cell
Cell: a = 8.844 Å, b = 15.261 Å, c = 21.817 Å, α = 90.11 °, β = 90.24 °, γ = 90.23 °
Na: neighbours 6 to 9 O at 2.21–3.04 Å
Mg: neighbours 6 O at 1.88–2.39 Å
Zr: neighbours 6 O at 1.91–2.24 Å
Si: neighbours 4 O at 1.58–1.70 Å
S: neighbours 4 O at 1.44–1.52 Å
O: neighbours 0 to 1 Si at 1.58–1.70 Å, 0 to 1 Mg at 1.88–2.39 Å, 0 to 3 Na at 2.21–3.04 Å, 0 to 1 S at 1.44–1.52 Å, 0 to 1 Zr at 1.91–2.24 Å
Volume 981.5 Å³ per formula unit, formation energy -2.379 eV/atom

---

Na14Mg5Zr3Si6S6O48
Space group P1 (No. 1), 246 atoms in the conventional cell
Cell: a = 8.981 Å, b = 15.640 Å, c = 21.773 Å, α = 89.32 °, β = 89.64 °, γ = 89.77 °
Na: neighbours 5 to 9 O at 2.18–3.05 Å
Mg: neighbours 4 to 6 O at 1.91–2.50 Å
Zr: neighbours 6 O at 1.91–2.39 Å
Si: neighbours 4 O at 1.58–1.70 Å
S: neighbours 4 O at 1.43–1.52 Å
O: neighbours 0 to 1 Si at 1.58–1.70 Å, 0 to 1 Mg at 1.91–2.50 Å, 0 to 4 Na at 2.18–3.05 Å, 0 to 1 S at 1.43–1.52 Å, 0 to 1 Zr at 1.91–2.39 Å
Volume 1019.4 Å³ per formula unit, formation energy -2.554 eV/atom

---

Relaxed crystal structure (±3 kJ/mol per atom)

### Na6Mg2Zr6Si5S7O48
Space group P1 (No. 1), 222 atoms in the conventional cell
Cell: a = 8.863 Å, b = 15.315 Å, c = 22.700 Å, α = 90.14 °, β = 90.02 °, γ = 90.03 °
Na: neighbours 4 to 8 O at 2.23–3.04 Å
Mg: neighbours 6 O at 1.91–2.44 Å
Zr: neighbours 6 O at 1.90–2.30 Å
Si: neighbours 4 O at 1.56–1.68 Å
S: neighbours 4 O at 1.43–1.50 Å
O: neighbours 0 to 1 S at 1.43–1.50 Å, 0 to 1 Zr at 1.90–2.30 Å, 0 to 1 Si at 1.56–1.68 Å, 0 to 3 Na at 2.23–3.04 Å, 0 to 1 Mg at 1.91–2.44 Å
Volume 1027.1 Å³ per formula unit, formation energy -18532 kJ/mol